Crystal structure (calculated, ±0.03 eV per atom)

### KGdFe4O12
Space group Amm2 (No. 38), 36 atoms in the conventional cell
Cell: a = 7.429 Å, b = 7.440 Å, c = 7.440 Å
K ×2 at 0.5000 0.0000 0.0005; neighbours 12 O at 2.62–2.78 Å
Gd ×2 at 0.0000 0.0000 0.4979; neighbours 12 O at 2.49–2.67 Å
Fe ×8 at 0.7452 0.7503 0.7498; neighbours 6 O at 1.82–1.89 Å
O ×8 at 0.7660 0.7601 0.5003; neighbours 2 Fe at 1.86 Å, 1 Gd at 2.49 Å, 1 K at 2.77 Å
O ×4 at 0.7630 0.0000 0.2602; neighbours 2 Fe at 1.87 Å, 1 Gd at 2.50 Å, 1 K at 2.75 Å
O ×4 at 0.7689 0.0000 0.7403; neighbours 2 Fe at 1.87 Å, 1 Gd at 2.49 Å, 1 K at 2.78 Å
O ×4 at 0.0000 0.2456 0.2519; neighbours 2 Fe at 1.89 Å, 2 Gd at 2.59–2.67 Å
O ×4 at 0.5000 0.7521 0.7497; neighbours 2 Fe at 1.82 Å, 2 K at 2.62 Å
Volume 205.6 Å³ per formula unit, formation energy -23.64 eV per formula unit